Relaxed crystal structures (computed, from a machine-learned potential, ±0.05 eV per atom)

GdAlGe
Space group Cmcm (No. 63), 12 atoms in the conventional cell
Cell: a = 4.029 Å, b = 10.510 Å, c = 5.786 Å
Gd ×4 at 0.0000 0.3106 0.2500
Al ×4 at 0.5000 0.5000 0.5000
Ge ×4 at 0.5000 0.1050 0.2500
Volume 61.3 Å³ per formula unit, formation energy -2.17 eV per formula unit

MgNb4S12
Space group Pm (No. 6), 17 atoms in the conventional cell
Cell: a = 6.735 Å, b = 4.904 Å, c = 9.331 Å, β = 90.53 °
Mg ×1 at 0.8944 0.0000 0.0212
Nb ×1 at 0.1540 0.5000 0.6447
Nb ×1 at 0.5983 0.5000 0.6544
Nb ×1 at 0.8501 0.0000 0.3549
Nb ×1 at 0.4019 0.0000 0.3366
S ×2 at 0.6322 0.2475 0.1723
S ×1 at 0.8654 0.5000 0.4634
S ×1 at 0.3867 0.5000 0.4400
S ×1 at 0.6074 0.0000 0.5546
S ×2 at 0.3723 0.7041 0.8359
S ×1 at 0.1415 0.0000 0.5369
S ×2 at 0.1176 0.2454 0.2006
S ×2 at 0.8818 0.2611 0.7917
Volume 308.2 Å³ per formula unit, formation energy -15.86 eV per formula unit

Sr2TbWO6
Space group P2_1/c (No. 14), 20 atoms in the conventional cell
Cell: a = 5.771 Å, b = 5.831 Å, c = 10.057 Å, β = 124.72 °
Sr ×4 at 0.2426 0.9615 0.2478
Tb ×2 at 0.0000 0.0000 0.5000
W ×2 at 0.5000 0.0000 0.0000
O ×4 at 0.8206 0.1916 0.0394
O ×4 at 0.2768 0.2281 0.4589
O ×4 at 0.6602 0.0234 0.2360
Volume 139.1 Å³ per formula unit, formation energy -30.99 eV per formula unit